# Ba2GSbO6 in Fm-3m (No. 225): G = La, Pr, Nd, Sm, Ho, Yb and Lu (computed, from a machine-learned potential, ±3 kJ/mol per atom)

compound,a (Å),volume per formula unit (Å³),G–O distance (Å),formation energy from the elements (kJ/mol)
Ba2LaSbO6,8.618,160.0,2.33,-2837
Ba2PrSbO6,8.550,156.3,2.30,-2860
Ba2NdSbO6,8.526,155.0,2.28,-2873
Ba2SmSbO6,8.482,152.5,2.26,-2891
Ba2HoSbO6,8.384,147.4,2.21,-2951
Ba2YbSbO6,8.333,144.7,2.19,-2903
Ba2LuSbO6,8.319,143.9,2.18,-2965

* * *

# Ba2AMoO6 in Fm-3m (No. 225): A = Nd, Sm, Er, Yb and Lu

- Ba2NdMoO6: a 8.494 Å, volume per formula unit 153.2 Å³, A–O distance 2.29 Å, energy of formation -2897 kJ/mol
- Ba2SmMoO6: a 8.449 Å, volume per formula unit 150.8 Å³, A–O distance 2.26 Å, energy of formation -2918 kJ/mol
- Ba2ErMoO6: a 8.338 Å, volume per formula unit 144.9 Å³, A–O distance 2.20 Å, energy of formation -2994 kJ/mol
- Ba2YbMoO6: a 8.301 Å, volume per formula unit 143.0 Å³, A–O distance 2.19 Å, energy of formation -2940 kJ/mol
- Ba2LuMoO6: a 8.291 Å, volume per formula unit 142.5 Å³, A–O distance 2.18 Å, energy of formation -3002 kJ/mol

* * *

# Ba2EMoO6 in Fm-3m (No. 225): E = Cr, Mn, Fe and Co (±0.03 eV/atom)

{"compound": "Ba2CrMoO6", "a (Å)": "7.953", "volume per formula unit (Å³)": "125.8", "formation energy (eV/atom)": "-2.722"}
{"compound": "Ba2MnMoO6", "a (Å)": "8.145", "volume per formula unit (Å³)": "135.1", "formation energy (eV/atom)": "-2.717"}
{"compound": "Ba2FeMoO6", "a (Å)": "8.036", "volume per formula unit (Å³)": "129.7", "formation energy (eV/atom)": "-2.591"}
{"compound": "Ba2CoMoO6", "a (Å)": "8.051", "volume per formula unit (Å³)": "130.4", "formation energy (eV/atom)": "-2.543"}

* * *

# Ba2G in I4/mmm (No. 139): G = Zn, Cd and Hg (±1.2 kcal/mol per atom)

| compound | a (Å) | c (Å) | volume per formula unit (Å³) | energy of formation (kcal/mol) |
| --- | --- | --- | --- | --- |
| Ba2Zn | 4.125 | 14.837 | 126.2 | −9 |
| Ba2Cd | 4.238 | 15.048 | 135.2 | −15 |
| Ba2Hg | 4.167 | 14.990 | 130.1 | −29 |

* * *

# L2CdIn in Fm-3m (No. 225): L = La, Nd, Sm, Gd and Dy (±5 kJ/mol per atom)

compound,a (Å),volume per formula unit (Å³),shortest distance from L (Å),energy of formation (kJ/mol)
La2CdIn,7.824,119.7,3.39,-190
Nd2CdIn,7.618,110.5,3.30,-196
Sm2CdIn,7.558,107.9,3.27,-197
Gd2CdIn,7.487,104.9,3.24,-193
Dy2CdIn,7.407,101.6,3.21,-194

* * *

# Q2CdTl in Fm-3m (No. 225): Q = Ca, Sr and Ba

compound  a (Å)  volume per formula unit (Å³)  Q–Cd distance (Å)  formation energy (kJ/mol)
Ca2CdTl   7.618  110.5                         3.30               -167
Sr2CdTl   8.019  128.9                         3.47               -165
Ba2CdTl   8.358  146.0                         3.62               -169